# Crystal structure (calculated, from a machine-learned potential, ±5 kJ/mol per atom)

Er3P
Space group I4/mmm (No. 139), 8 atoms in the conventional cell
Cell: a = 4.280 Å, c = 10.182 Å
Er ×4 at 0.5000 0.0000 0.7500; neighbours 12 Er at 3.03–4.28 Å, 4 P at 3.33 Å
Er ×2 at 0.0000 0.0000 0.5000; neighbours 4 P at 3.03 Å, 12 Er at 3.33–4.28 Å
P ×2 at 0.0000 0.0000 0.0000; neighbours 12 Er at 3.03–3.33 Å
Volume 93.3 Å³ per formula unit, formation energy -152 kJ/mol
Same arrangement of atoms: Tb3Bi